## Relaxed crystal structure (calculated, machine-learned potential, ±1.2 kcal/mol per atom)

### LiYIn2
Space group P4/mmm (No. 123), 4 atoms in the conventional cell
Cell: a = 4.535 Å, c = 4.432 Å
Li ×1; neighbours 8 In at 3.17 Å, 4 Y at 3.21 Å
Y ×1; neighbours 8 In at 3.17 Å, 4 Li at 3.21 Å, 6 Y at 4.43–4.53 Å
In ×2; neighbours 4 Y at 3.17 Å, 4 Li at 3.17 Å, 4 In at 3.21 Å
Volume 91.1 Å³ per formula unit, formation energy -44 kcal/mol
Same arrangement of atoms: TbAgSn2, TiZnAl2